## Crystal structures (computed, machine-learned potential, ±0.7 kcal/mol per atom)

Na3Li3Fe2C2P2O14
Space group P1 (No. 1), 26 atoms in the conventional cell
Cell: a = 5.051 Å, b = 6.536 Å, c = 8.562 Å, α = 89.19 °, β = 84.70 °, γ = 89.56 °
Na ×1 at 0.7339 0.9875 0.7310; neighbours 7 O at 2.24–3.04 Å
Na ×1 at 0.7317 0.5096 0.7372; neighbours 7 O at 2.26–3.01 Å
Na ×1 at 0.2732 0.4882 0.2670; neighbours 6 O at 2.29–2.68 Å
Li ×1 at 0.1972 0.7577 0.8979; neighbours 4 O at 1.93–2.22 Å
Li ×1 at 0.2717 0.0173 0.2762; neighbours 5 O at 2.08–2.18 Å
Li ×1 at 0.7869 0.2322 0.1001; neighbours 4 O at 1.91–2.23 Å
Fe ×1 at 0.2223 0.2476 0.6605; neighbours 6 O at 2.07–2.39 Å
Fe ×1 at 0.7918 0.7609 0.3340; neighbours 6 O at 2.08–2.33 Å
P ×1 at 0.2810 0.7521 0.5882; neighbours 4 O at 1.52–1.55 Å
P ×1 at 0.7356 0.2487 0.4048; neighbours 4 O at 1.52–1.55 Å
C ×1 at 0.3113 0.2375 0.9592; neighbours 3 O at 1.28 Å
C ×1 at 0.6648 0.7621 0.0482; neighbours 3 O at 1.27–1.29 Å
O ×1 at 0.5757 0.7490 0.9142; neighbours 1 C at 1.27 Å, 1 Li at 1.93 Å, 2 Na at 2.28 Å
O ×1 at 0.0653 0.2429 0.9330; neighbours 1 C at 1.28 Å, 1 Li at 1.91 Å, 1 Fe at 2.39 Å, 2 Na at 3.01–3.04 Å
O ×1 at 0.4865 0.2441 0.8395; neighbours 1 C at 1.29 Å, 1 Fe at 2.12 Å, 2 Na at 2.24–2.26 Å
O ×1 at 0.1924 0.9329 0.6961; neighbours 1 P at 1.55 Å, 1 Li at 2.06 Å, 1 Fe at 2.08 Å, 2 Na at 2.33–2.81 Å
O ×1 at 0.1951 0.5615 0.6888; neighbours 1 P at 1.55 Å, 1 Fe at 2.07 Å, 1 Li at 2.22 Å, 2 Na at 2.37–2.80 Å
O ×1 at 0.5856 0.7515 0.5562; neighbours 1 P at 1.54 Å, 1 Fe at 2.08 Å, 2 Na at 2.34–2.36 Å
O ×1 at 0.8582 0.2568 0.5602; neighbours 1 P at 1.52 Å, 1 Fe at 2.10 Å, 2 Na at 2.30–2.32 Å
O ×1 at 0.1552 0.7610 0.4336; neighbours 1 P at 1.52 Å, 1 Fe at 2.09 Å, 1 Li at 2.18 Å, 1 Na at 2.34 Å
O ×1 at 0.4319 0.2189 0.4356; neighbours 1 P at 1.55 Å, 1 Fe at 2.12 Å, 1 Li at 2.13 Å, 1 Na at 2.44 Å
O ×1 at 0.7920 0.4430 0.3029; neighbours 1 P at 1.54 Å, 1 Fe at 2.10 Å, 1 Li at 2.23 Å, 2 Na at 2.44–2.68 Å
O ×1 at 0.8566 0.0735 0.3006; neighbours 1 P at 1.55 Å, 2 Li at 2.05–2.12 Å, 1 Fe at 2.08 Å
O ×1 at 0.5013 0.7813 0.1727; neighbours 1 C at 1.29 Å, 1 Li at 2.08 Å, 1 Fe at 2.11 Å, 1 Na at 2.34 Å
O ×1 at 0.9145 0.7551 0.0651; neighbours 1 C at 1.28 Å, 1 Li at 1.93 Å, 1 Fe at 2.33 Å
O ×1 at 0.3884 0.2269 0.0973; neighbours 1 C at 1.28 Å, 2 Li at 2.02–2.09 Å, 1 Na at 2.29 Å
Volume 281.5 Å³ per formula unit, formation energy -1319 kcal/mol

NaLi5Fe2C2P2O14
Space group P2_1 (No. 4), 52 atoms in the conventional cell
Cell: a = 8.455 Å, b = 6.397 Å, c = 9.946 Å, β = 96.34 °
Na ×2 at 0.7657 0.0148 0.3644; neighbours 6 O at 2.26–2.81 Å
Li ×2 at 0.6048 0.2629 0.0978; neighbours 4 O at 1.86–2.12 Å
Li ×2 at 0.5998 0.2429 0.6028; neighbours 4 O at 1.90–2.14 Å
Li ×2 at 0.7725 0.4870 0.3636; neighbours 5 O at 2.08–2.17 Å
Li ×2 at 0.7731 0.0112 0.8607; neighbours 5 O at 2.08–2.29 Å
Li ×2 at 0.7746 0.4810 0.8648; neighbours 5 O at 2.07–2.22 Å
Fe ×2 at 0.8284 0.7518 0.1036; neighbours 6 O at 2.02–2.26 Å
Fe ×2 at 0.8352 0.7411 0.6088; neighbours 6 O at 2.02–2.31 Å
P ×2 at 0.9094 0.2586 0.1327; neighbours 4 O at 1.52–1.55 Å
P ×2 at 0.9085 0.2441 0.6384; neighbours 4 O at 1.52–1.55 Å
C ×2 at 0.5356 0.7408 0.1625; neighbours 3 O at 1.28–1.29 Å
C ×2 at 0.5432 0.7565 0.6687; neighbours 3 O at 1.28–1.30 Å
O ×2 at 0.5949 0.2774 0.2922; neighbours 1 C at 1.28 Å, 2 Li at 1.95–2.08 Å, 1 Na at 2.28 Å
O ×2 at 0.6060 0.2410 0.8027; neighbours 1 C at 1.28 Å, 3 Li at 1.98–2.14 Å
O ×2 at 0.5631 0.7517 0.0390; neighbours 1 C at 1.28 Å, 1 Li at 1.86 Å, 1 Fe at 2.26 Å
O ×2 at 0.5647 0.7510 0.5433; neighbours 1 C at 1.28 Å, 1 Li at 1.90 Å, 1 Fe at 2.31 Å
O ×2 at 0.6572 0.7313 0.2533; neighbours 1 C at 1.29 Å, 1 Li at 2.09 Å, 1 Fe at 2.19 Å, 1 Na at 2.26 Å
O ×2 at 0.6674 0.7399 0.7569; neighbours 1 C at 1.30 Å, 2 Li at 2.12–2.16 Å, 1 Fe at 2.15 Å
O ×2 at 0.8056 0.0660 0.0896; neighbours 1 P at 1.55 Å, 1 Fe at 2.02 Å, 2 Li at 2.12–2.29 Å, 1 Na at 2.81 Å
O ×2 at 0.8037 0.4402 0.0727; neighbours 1 P at 1.54 Å, 1 Fe at 2.02 Å, 2 Li at 2.07 Å
O ×2 at 0.8005 0.0550 0.5986; neighbours 1 P at 1.54 Å, 1 Fe at 2.03 Å, 1 Li at 2.08 Å, 1 Na at 2.33 Å
O ×2 at 0.8057 0.4297 0.5801; neighbours 1 P at 1.55 Å, 1 Fe at 2.02 Å, 2 Li at 2.14–2.17 Å
O ×2 at 0.9321 0.2755 0.2884; neighbours 1 P at 1.54 Å, 1 Li at 2.11 Å, 1 Fe at 2.13 Å, 1 Na at 2.36 Å
O ×2 at 0.9330 0.7321 0.4198; neighbours 1 P at 1.52 Å, 1 Li at 2.11 Å, 1 Fe at 2.14 Å, 1 Na at 2.32 Å
O ×2 at 0.9357 0.2606 0.7940; neighbours 1 P at 1.54 Å, 2 Li at 2.13–2.25 Å, 1 Fe at 2.14 Å
O ×2 at 0.9284 0.7561 0.9187; neighbours 1 P at 1.52 Å, 1 Fe at 2.11 Å, 2 Li at 2.13–2.22 Å
Volume 267.3 Å³ per formula unit, formation energy -1329 kcal/mol

Na2LiFeCPO7
Space group P1 (No. 1), 52 atoms in the conventional cell
Cell: a = 6.674 Å, b = 8.663 Å, c = 10.037 Å, α = 92.04 °, β = 90.25 °, γ = 90.41 °
Na ×1 at 0.2385 0.9161 0.8731; neighbours 5 O at 2.17–2.52 Å
Na ×1 at 0.9974 0.7378 0.6251; neighbours 7 O at 2.22–2.83 Å
Na ×1 at 0.4983 0.7338 0.6258; neighbours 7 O at 2.21–2.90 Å
Na ×1 at 0.0076 0.7450 0.1323; neighbours 7 O at 2.30–2.78 Å
Na ×1 at 0.4940 0.7446 0.1338; neighbours 7 O at 2.30–2.81 Å
Na ×1 at 0.4994 0.2551 0.8678; neighbours 7 O at 2.35–2.72 Å
Na ×1 at 0.5047 0.2548 0.3777; neighbours 7 O at 2.29–2.91 Å
Na ×1 at 0.9979 0.2561 0.3752; neighbours 7 O at 2.24–2.99 Å
Li ×1 at 0.2506 0.8940 0.3939; neighbours 4 O at 2.02–2.17 Å
Li ×1 at 0.9597 0.2881 0.8850; neighbours 4 O at 2.02–2.14 Å
Li ×1 at 0.7679 0.1025 0.6202; neighbours 4 O at 1.98–2.22 Å
Li ×1 at 0.7524 0.1074 0.1130; neighbours 4 O at 1.97–2.21 Å
Fe ×1 at 0.7456 0.6484 0.8917; neighbours 6 O at 2.04–2.57 Å
Fe ×1 at 0.7528 0.6405 0.3871; neighbours 5 O at 2.03–2.16 Å
Fe ×1 at 0.2467 0.3465 0.6137; neighbours 6 O at 2.04–2.37 Å
Fe ×1 at 0.2453 0.3480 0.1050; neighbours 6 O at 2.06–2.31 Å
P ×1 at 0.2400 0.5823 0.8557; neighbours 4 O at 1.54 Å
P ×1 at 0.2524 0.5887 0.3577; neighbours 4 O at 1.53–1.54 Å
P ×1 at 0.7529 0.4040 0.6456; neighbours 4 O at 1.53 Å
P ×1 at 0.7479 0.4089 0.1382; neighbours 4 O at 1.53 Å
C ×1 at 0.7599 0.9568 0.8620; neighbours 3 O at 1.28–1.30 Å
C ×1 at 0.7540 0.9518 0.3570; neighbours 3 O at 1.28–1.29 Å
C ×1 at 0.2512 0.0476 0.6262; neighbours 3 O at 1.27–1.29 Å
C ×1 at 0.2535 0.0597 0.1554; neighbours 3 O at 1.28 Å
O ×1 at 0.2523 0.9032 0.6459; neighbours 1 C at 1.27 Å, 3 Na at 2.21–2.28 Å
O ×1 at 0.2536 0.9213 0.1953; neighbours 1 C at 1.28 Å, 1 Li at 2.02 Å, 2 Na at 2.30 Å
O ×1 at 0.7533 0.9285 0.9863; neighbours 1 C at 1.28 Å, 1 Li at 1.97 Å, 1 Fe at 2.57 Å, 2 Na at 2.78–2.81 Å
O ×1 at 0.7582 0.9327 0.4833; neighbours 1 C at 1.28 Å, 1 Li at 1.98 Å, 2 Na at 2.76–2.86 Å
O ×1 at 0.7460 0.8420 0.7755; neighbours 1 C at 1.30 Å, 1 Fe at 2.08 Å, 2 Na at 2.39–2.42 Å
O ×1 at 0.7545 0.8321 0.2762; neighbours 1 C at 1.29 Å, 1 Fe at 2.03 Å, 2 Na at 2.34 Å
O ×1 at 0.0615 0.6839 0.8981; neighbours 1 P at 1.54 Å, 1 Fe at 2.13 Å, 3 Na at 2.35–2.83 Å
O ×1 at 0.4291 0.6706 0.9037; neighbours 1 P at 1.54 Å, 1 Fe at 2.13 Å, 3 Na at 2.41–2.90 Å
O ×1 at 0.0699 0.6874 0.3984; neighbours 1 P at 1.54 Å, 1 Li at 2.15 Å, 1 Fe at 2.15 Å, 2 Na at 2.35–2.76 Å
O ×1 at 0.4366 0.6894 0.3963; neighbours 1 P at 1.54 Å, 1 Fe at 2.16 Å, 1 Li at 2.17 Å, 2 Na at 2.36–2.72 Å
O ×1 at 0.2439 0.5627 0.7023; neighbours 1 P at 1.54 Å, 1 Fe at 2.04 Å, 2 Na at 2.39 Å
O ×1 at 0.7483 0.5607 0.5793; neighbours 1 P at 1.53 Å, 1 Fe at 2.07 Å, 2 Na at 2.29 Å
O ×1 at 0.2497 0.5597 0.2050; neighbours 1 P at 1.54 Å, 1 Fe at 2.06 Å, 2 Na at 2.41 Å
O ×1 at 0.7498 0.5702 0.0805; neighbours 1 P at 1.53 Å, 1 Fe at 2.04 Å, 2 Na at 2.33 Å
O ×1 at 0.2239 0.4195 0.9116; neighbours 1 P at 1.54 Å, 1 Fe at 2.06 Å, 1 Li at 2.10 Å, 1 Na at 2.37 Å
O ×1 at 0.7664 0.4324 0.7984; neighbours 1 P at 1.55 Å, 1 Li at 2.02 Å, 1 Fe at 2.07 Å, 1 Na at 2.46 Å
O ×1 at 0.2550 0.4340 0.4259; neighbours 1 P at 1.53 Å, 1 Fe at 2.06 Å, 2 Na at 2.33 Å
O ×1 at 0.7579 0.4291 0.2914; neighbours 1 P at 1.54 Å, 1 Fe at 2.04 Å, 2 Na at 2.37–2.44 Å
O ×1 at 0.5666 0.3049 0.6114; neighbours 1 P at 1.54 Å, 1 Fe at 2.17 Å, 1 Li at 2.22 Å, 2 Na at 2.40–2.66 Å
O ×1 at 0.9312 0.3049 0.5995; neighbours 1 P at 1.54 Å, 1 Li at 2.07 Å, 1 Fe at 2.14 Å, 1 Na at 2.32 Å
O ×1 at 0.5619 0.3137 0.0964; neighbours 1 P at 1.53 Å, 1 Fe at 2.14 Å, 1 Li at 2.21 Å, 2 Na at 2.37–2.91 Å
O ×1 at 0.9249 0.3095 0.0868; neighbours 1 P at 1.55 Å, 2 Li at 2.04–2.11 Å, 1 Fe at 2.17 Å, 1 Na at 2.99 Å
O ×1 at 0.2501 0.1455 0.7264; neighbours 1 C at 1.29 Å, 1 Fe at 2.11 Å, 2 Na at 2.35–2.52 Å
O ×1 at 0.2457 0.1741 0.2406; neighbours 1 C at 1.29 Å, 1 Fe at 2.07 Å, 2 Na at 2.24–2.29 Å
O ×1 at 0.2500 0.0974 0.5075; neighbours 1 C at 1.28 Å, 1 Li at 2.06 Å, 1 Fe at 2.37 Å, 2 Na at 2.56 Å
O ×1 at 0.2601 0.0923 0.0319; neighbours 1 C at 1.28 Å, 2 Na at 2.17–2.72 Å, 1 Fe at 2.31 Å
O ×1 at 0.7796 0.0942 0.8204; neighbours 1 C at 1.28 Å, 2 Li at 2.01–2.14 Å, 1 Na at 2.38 Å
O ×1 at 0.7493 0.0857 0.3077; neighbours 1 C at 1.28 Å, 1 Li at 1.97 Å, 2 Na at 2.30 Å
Volume 145.0 Å³ per formula unit, formation energy -656 kcal/mol

NaLi2FeCPO7
Space group P1 (No. 1), 52 atoms in the conventional cell
Cell: a = 6.503 Å, b = 8.568 Å, c = 9.931 Å, α = 88.81 °, β = 89.64 °, γ = 89.04 °
Na ×1 at 0.7389 0.0966 0.8727; neighbours 6 O at 2.22–2.55 Å
Na ×1 at 0.7085 0.0966 0.3710; neighbours 7 O at 2.26–2.65 Å
Na ×1 at 0.0213 0.2456 0.6136; neighbours 6 O at 2.30–2.40 Å
Na ×1 at 0.5025 0.7483 0.3891; neighbours 6 O at 2.31–2.58 Å
Li ×1 at 0.5689 0.3125 0.6163; neighbours 5 O at 1.98–2.44 Å
Li ×1 at 0.9109 0.2913 0.1056; neighbours 4 O at 1.91–2.43 Å
Li ×1 at 0.4284 0.2046 0.1277; neighbours 4 O at 1.96–2.09 Å
Li ×1 at 0.4465 0.7043 0.8794; neighbours 5 O at 2.02–2.39 Å
Li ×1 at 0.9920 0.7405 0.8911; neighbours 6 O at 2.11–2.26 Å
Li ×1 at 0.0564 0.7170 0.3833; neighbours 4 O at 1.96–2.01 Å
Li ×1 at 0.1614 0.9036 0.6532; neighbours 4 O at 1.96–2.18 Å
Li ×1 at 0.2461 0.8763 0.1195; neighbours 4 O at 1.95–2.18 Å
Fe ×1 at 0.2361 0.3501 0.8870; neighbours 5 O at 2.06–2.11 Å
Fe ×1 at 0.2794 0.3567 0.3892; neighbours 5 O at 2.03–2.14 Å
Fe ×1 at 0.7889 0.6641 0.6115; neighbours 6 O at 2.05–2.26 Å
Fe ×1 at 0.7424 0.6601 0.1063; neighbours 6 O at 2.05–2.24 Å
P ×1 at 0.7482 0.4303 0.8436; neighbours 4 O at 1.53–1.55 Å
P ×1 at 0.7805 0.4301 0.3524; neighbours 4 O at 1.53 Å
P ×1 at 0.2722 0.5858 0.6540; neighbours 4 O at 1.52–1.55 Å
P ×1 at 0.2494 0.5748 0.1413; neighbours 4 O at 1.54 Å
C ×1 at 0.2486 0.0277 0.8855; neighbours 3 O at 1.28 Å
C ×1 at 0.2368 0.0279 0.3741; neighbours 3 O at 1.27–1.30 Å
C ×1 at 0.7584 0.9644 0.6259; neighbours 3 O at 1.27–1.30 Å
C ×1 at 0.7340 0.9605 0.1238; neighbours 3 O at 1.28 Å
O ×1 at 0.7167 0.1095 0.6368; neighbours 1 C at 1.27 Å, 1 Li at 1.98 Å, 3 Na at 2.32–2.65 Å
O ×1 at 0.7244 0.1109 0.1290; neighbours 1 C at 1.29 Å, 2 Li at 1.99–2.07 Å, 2 Na at 2.40–2.55 Å
O ×1 at 0.2859 0.0637 0.0078; neighbours 1 C at 1.28 Å, 2 Li at 1.95 Å
O ×1 at 0.1911 0.0456 0.4974; neighbours 1 C at 1.27 Å, 1 Li at 1.96 Å, 1 Na at 2.34 Å
O ×1 at 0.2103 0.1358 0.7970; neighbours 1 C at 1.29 Å, 1 Fe at 2.07 Å, 1 Na at 2.37 Å
O ×1 at 0.3229 0.1419 0.3066; neighbours 1 C at 1.30 Å, 1 Li at 1.97 Å, 1 Fe at 2.04 Å, 1 Na at 2.61 Å
O ×1 at 0.9179 0.3350 0.9164; neighbours 1 P at 1.54 Å, 1 Li at 1.91 Å, 1 Fe at 2.09 Å, 1 Na at 2.42 Å
O ×1 at 0.5502 0.3376 0.8605; neighbours 1 P at 1.53 Å, 1 Fe at 2.06 Å, 1 Na at 2.39 Å, 1 Li at 2.44 Å
O ×1 at 0.9654 0.3214 0.3825; neighbours 1 P at 1.54 Å, 1 Fe at 2.07 Å, 2 Na at 2.40–2.58 Å
O ×1 at 0.5944 0.3516 0.4190; neighbours 1 P at 1.53 Å, 1 Li at 1.99 Å, 1 Fe at 2.07 Å, 1 Na at 2.35 Å
O ×1 at 0.7980 0.4408 0.6910; neighbours 1 P at 1.55 Å, 1 Li at 2.02 Å, 1 Fe at 2.05 Å, 1 Na at 2.34 Å
O ×1 at 0.2859 0.4205 0.5965; neighbours 1 P at 1.54 Å, 1 Li at 2.05 Å, 1 Fe at 2.14 Å, 1 Na at 2.30 Å
O ×1 at 0.7514 0.4439 0.1986; neighbours 1 P at 1.54 Å, 1 Li at 1.91 Å, 1 Fe at 2.05 Å
O ×1 at 0.2498 0.4056 0.0926; neighbours 1 P at 1.54 Å, 2 Li at 2.09–2.43 Å, 1 Fe at 2.11 Å
O ×1 at 0.7313 0.5970 0.8964; neighbours 1 P at 1.53 Å, 2 Li at 2.06–2.11 Å, 1 Fe at 2.17 Å
O ×1 at 0.2134 0.5728 0.8052; neighbours 1 P at 1.55 Å, 2 Li at 2.05–2.20 Å, 1 Fe at 2.06 Å
O ×1 at 0.8054 0.5949 0.4062; neighbours 1 P at 1.53 Å, 1 Li at 1.96 Å, 1 Fe at 2.14 Å, 1 Na at 2.35 Å
O ×1 at 0.2609 0.5706 0.2966; neighbours 1 P at 1.54 Å, 1 Li at 2.01 Å, 1 Fe at 2.03 Å, 1 Na at 2.41 Å
O ×1 at 0.4754 0.6711 0.6414; neighbours 1 P at 1.52 Å, 1 Fe at 2.06 Å, 1 Li at 2.39 Å, 1 Na at 2.58 Å
O ×1 at 0.1107 0.6884 0.5798; neighbours 1 P at 1.54 Å, 2 Li at 1.99–2.03 Å, 1 Fe at 2.13 Å
O ×1 at 0.4264 0.6730 0.0834; neighbours 1 P at 1.54 Å, 2 Li at 2.04–2.12 Å, 1 Fe at 2.07 Å
O ×1 at 0.0584 0.6699 0.0965; neighbours 1 P at 1.54 Å, 1 Fe at 2.06 Å, 2 Li at 2.16–2.18 Å
O ×1 at 0.8446 0.8860 0.7238; neighbours 1 C at 1.30 Å, 2 Li at 2.18–2.26 Å, 1 Fe at 2.26 Å, 1 Na at 2.44 Å
O ×1 at 0.6997 0.8749 0.2281; neighbours 1 C at 1.28 Å, 1 Fe at 2.24 Å, 2 Na at 2.31–2.40 Å
O ×1 at 0.7233 0.8913 0.5176; neighbours 1 C at 1.28 Å, 1 Fe at 2.18 Å, 2 Na at 2.26–2.31 Å
O ×1 at 0.7756 0.8922 0.0126; neighbours 1 C at 1.29 Å, 1 Fe at 2.19 Å, 1 Na at 2.22 Å, 1 Li at 2.26 Å
O ×1 at 0.2476 0.8847 0.8503; neighbours 1 C at 1.28 Å, 3 Li at 2.02–2.12 Å
O ×1 at 0.2064 0.8998 0.3134; neighbours 1 C at 1.28 Å, 2 Li at 1.96–1.97 Å, 1 Na at 2.42 Å
Volume 138.3 Å³ per formula unit, formation energy -659 kcal/mol

Na5LiFe2C2P2O14
Space group P-1 (No. 2), 52 atoms in the conventional cell
Cell: a = 6.524 Å, b = 8.807 Å, c = 10.222 Å, α = 90.54 °, β = 90.25 °, γ = 92.32 °
Na ×2 at 0.2346 0.9189 0.6270; neighbours 6 O at 2.31–2.77 Å
Na ×2 at 0.2482 0.9161 0.1310; neighbours 6 O at 2.27–2.59 Å
Na ×2 at 0.5130 0.7407 0.3740; neighbours 7 O at 2.33–2.82 Å
Na ×2 at 0.0074 0.7388 0.8711; neighbours 7 O at 2.26–2.98 Å
Na ×2 at 0.5029 0.7405 0.8754; neighbours 7 O at 2.24–2.75 Å
Li ×2 at 0.0483 0.7055 0.3532; neighbours 4 O at 2.02–2.10 Å
Fe ×2 at 0.7490 0.6536 0.6371; neighbours 6 O at 2.04–2.33 Å
Fe ×2 at 0.7631 0.6477 0.1427; neighbours 6 O at 2.05–2.28 Å
P ×2 at 0.2394 0.5843 0.5967; neighbours 4 O at 1.53 Å
P ×2 at 0.2579 0.5835 0.1036; neighbours 4 O at 1.52–1.55 Å
C ×2 at 0.7559 0.9533 0.6189; neighbours 3 O at 1.28 Å
C ×2 at 0.7572 0.9402 0.1139; neighbours 3 O at 1.28 Å
O ×2 at 0.2371 0.9009 0.3837; neighbours 1 C at 1.28 Å, 1 Li at 2.10 Å, 3 Na at 2.33–2.59 Å
O ×2 at 0.2673 0.9172 0.8972; neighbours 1 C at 1.28 Å, 4 Na at 2.24–2.77 Å
O ×2 at 0.7610 0.8825 0.7290; neighbours 1 C at 1.29 Å, 1 Fe at 2.21 Å, 3 Na at 2.27–2.55 Å
O ×2 at 0.7637 0.8784 0.2271; neighbours 1 C at 1.28 Å, 1 Fe at 2.20 Å, 2 Na at 2.31–2.51 Å
O ×2 at 0.7435 0.8736 0.5133; neighbours 1 C at 1.28 Å, 1 Fe at 2.33 Å, 2 Na at 2.33 Å
O ×2 at 0.7758 0.8555 0.0114; neighbours 1 C at 1.29 Å, 1 Fe at 2.28 Å, 3 Na at 2.35–2.50 Å
O ×2 at 0.0611 0.6828 0.6392; neighbours 1 P at 1.54 Å, 1 Fe at 2.04 Å, 2 Na at 2.33–2.45 Å
O ×2 at 0.4362 0.6743 0.6389; neighbours 1 P at 1.54 Å, 1 Fe at 2.06 Å, 3 Na at 2.51–2.82 Å
O ×2 at 0.0781 0.6771 0.1536; neighbours 1 P at 1.55 Å, 1 Fe at 2.06 Å, 1 Li at 2.06 Å, 2 Na at 2.35–2.98 Å
O ×2 at 0.4532 0.6806 0.1372; neighbours 1 P at 1.54 Å, 1 Fe at 2.05 Å, 3 Na at 2.50–2.75 Å
O ×2 at 0.2376 0.5664 0.4460; neighbours 1 P at 1.55 Å, 1 Li at 2.02 Å, 1 Fe at 2.11 Å, 1 Na at 2.44 Å
O ×2 at 0.7773 0.5738 0.3417; neighbours 1 P at 1.53 Å, 1 Li at 2.08 Å, 1 Fe at 2.14 Å, 1 Na at 2.33 Å
O ×2 at 0.2419 0.5634 0.9539; neighbours 1 P at 1.54 Å, 1 Fe at 2.10 Å, 2 Na at 2.38–2.41 Å
O ×2 at 0.7422 0.5710 0.8311; neighbours 1 P at 1.52 Å, 1 Fe at 2.12 Å, 2 Na at 2.25 Å
Volume 293.4 Å³ per formula unit, formation energy -1308 kcal/mol

Na3Li3Fe2C2P2O14
Space group P1 (No. 1), 52 atoms in the conventional cell
Cell: a = 6.516 Å, b = 8.570 Å, c = 10.104 Å, α = 86.20 °, β = 89.65 °, γ = 87.67 °
Na ×1 at 0.7809 0.9206 0.1243; neighbours 5 O at 2.17–2.61 Å
Na ×1 at 0.4924 0.7299 0.3661; neighbours 7 O at 2.26–2.91 Å
Na ×1 at 0.9877 0.7380 0.8642; neighbours 7 O at 2.25–2.94 Å
Na ×1 at 0.5069 0.7496 0.8721; neighbours 7 O at 2.30–2.90 Å
Na ×1 at 0.4966 0.2591 0.1324; neighbours 7 O at 2.30–2.96 Å
Na ×1 at 0.5006 0.2593 0.6274; neighbours 7 O at 2.30–2.72 Å
Li ×1 at 0.7570 0.8978 0.5971; neighbours 4 O at 1.95–2.33 Å
Li ×1 at 0.9619 0.7060 0.3849; neighbours 4 O at 2.01–2.11 Å
Li ×1 at 0.0380 0.2883 0.1215; neighbours 4 O at 1.99–2.08 Å
Li ×1 at 0.0211 0.2771 0.6317; neighbours 5 O at 2.04–2.21 Å
Li ×1 at 0.1978 0.0852 0.3835; neighbours 3 O at 1.92–2.01 Å
Li ×1 at 0.2316 0.1004 0.8871; neighbours 4 O at 1.98–2.34 Å
Fe ×1 at 0.2441 0.6543 0.1103; neighbours 6 O at 2.05–2.43 Å
Fe ×1 at 0.2406 0.6607 0.6080; neighbours 6 O at 2.05–2.40 Å
Fe ×1 at 0.7624 0.3348 0.3937; neighbours 6 O at 2.04–2.24 Å
Fe ×1 at 0.7677 0.3419 0.8923; neighbours 6 O at 2.08–2.24 Å
P ×1 at 0.7582 0.5811 0.1451; neighbours 4 O at 1.53 Å
P ×1 at 0.7500 0.5878 0.6399; neighbours 4 O at 1.52–1.55 Å
P ×1 at 0.2426 0.4085 0.3598; neighbours 4 O at 1.53–1.55 Å
P ×1 at 0.2578 0.4098 0.8604; neighbours 4 O at 1.52–1.55 Å
C ×1 at 0.2305 0.9579 0.1494; neighbours 3 O at 1.28 Å
C ×1 at 0.2373 0.9612 0.6507; neighbours 3 O at 1.28 Å
C ×1 at 0.7568 0.0363 0.3647; neighbours 3 O at 1.28 Å
C ×1 at 0.7683 0.0592 0.8280; neighbours 3 O at 1.28 Å
O ×1 at 0.7617 0.8892 0.3503; neighbours 1 C at 1.28 Å, 1 Li at 2.01 Å, 2 Na at 2.26–2.28 Å
O ×1 at 0.7421 0.9233 0.7876; neighbours 1 C at 1.28 Å, 1 Li at 1.95 Å, 2 Na at 2.30 Å
O ×1 at 0.2425 0.9266 0.0267; neighbours 1 C at 1.29 Å, 1 Li at 1.98 Å, 1 Fe at 2.43 Å, 2 Na at 2.79–2.94 Å
O ×1 at 0.2381 0.9302 0.5281; neighbours 1 C at 1.28 Å, 1 Li at 1.92 Å, 1 Fe at 2.40 Å, 1 Na at 2.91 Å
O ×1 at 0.2215 0.8436 0.2389; neighbours 1 C at 1.29 Å, 1 Fe at 2.14 Å, 1 Na at 2.33 Å
O ×1 at 0.2390 0.8450 0.7390; neighbours 1 C at 1.29 Å, 1 Fe at 2.13 Å, 2 Na at 2.25–2.30 Å
O ×1 at 0.9320 0.6822 0.0883; neighbours 1 P at 1.54 Å, 1 Fe at 2.05 Å, 2 Na at 2.28–2.31 Å
O ×1 at 0.5578 0.6768 0.1104; neighbours 1 P at 1.54 Å, 1 Fe at 2.06 Å, 3 Na at 2.47–2.68 Å
O ×1 at 0.9251 0.6961 0.5928; neighbours 1 P at 1.55 Å, 2 Li at 2.01–2.11 Å, 1 Fe at 2.07 Å, 1 Na at 2.82 Å
O ×1 at 0.5522 0.6812 0.5961; neighbours 1 P at 1.54 Å, 1 Fe at 2.05 Å, 1 Li at 2.33 Å, 2 Na at 2.37–2.90 Å
O ×1 at 0.7772 0.5597 0.2975; neighbours 1 P at 1.54 Å, 1 Li at 2.02 Å, 1 Fe at 2.11 Å, 1 Na at 2.44 Å
O ×1 at 0.2195 0.5684 0.4182; neighbours 1 P at 1.53 Å, 1 Li at 2.03 Å, 1 Fe at 2.13 Å, 1 Na at 2.33 Å
O ×1 at 0.7535 0.5634 0.7922; neighbours 1 P at 1.54 Å, 1 Fe at 2.09 Å, 2 Na at 2.33–2.39 Å
O ×1 at 0.2639 0.5671 0.9216; neighbours 1 P at 1.52 Å, 1 Fe at 2.09 Å, 2 Na at 2.30–2.32 Å
O ×1 at 0.7654 0.4201 0.0880; neighbours 1 P at 1.53 Å, 1 Li at 2.08 Å, 1 Fe at 2.13 Å, 1 Na at 2.30 Å
O ×1 at 0.2219 0.4308 0.2074; neighbours 1 P at 1.55 Å, 1 Li at 1.99 Å, 1 Fe at 2.10 Å, 1 Na at 2.42 Å
O ×1 at 0.7710 0.4310 0.5784; neighbours 1 P at 1.52 Å, 1 Fe at 2.09 Å, 1 Li at 2.10 Å, 1 Na at 2.37 Å
O ×1 at 0.2260 0.4362 0.7092; neighbours 1 P at 1.54 Å, 1 Fe at 2.12 Å, 1 Li at 2.13 Å, 1 Na at 2.47 Å
O ×1 at 0.4497 0.3254 0.3943; neighbours 1 P at 1.53 Å, 1 Fe at 2.04 Å, 2 Na at 2.41–2.76 Å
O ×1 at 0.0775 0.2962 0.4153; neighbours 1 P at 1.55 Å, 2 Li at 1.99–2.21 Å, 1 Fe at 2.08 Å
O ×1 at 0.4537 0.3072 0.8899; neighbours 1 P at 1.54 Å, 1 Fe at 2.08 Å, 1 Li at 2.34 Å, 2 Na at 2.47–2.72 Å
O ×1 at 0.0839 0.3097 0.9220; neighbours 1 P at 1.55 Å, 2 Li at 2.03–2.05 Å, 1 Fe at 2.09 Å
O ×1 at 0.7629 0.1356 0.2628; neighbours 1 C at 1.29 Å, 1 Fe at 2.23 Å, 2 Na at 2.36–2.39 Å
O ×1 at 0.7960 0.1770 0.7448; neighbours 1 C at 1.29 Å, 1 Li at 2.04 Å, 1 Fe at 2.12 Å, 1 Na at 2.33 Å
O ×1 at 0.7489 0.0887 0.4807; neighbours 1 C at 1.28 Å, 1 Li at 1.95 Å, 1 Fe at 2.24 Å, 1 Na at 2.65 Å
O ×1 at 0.7663 0.0851 0.9517; neighbours 1 C at 1.28 Å, 2 Na at 2.17–2.96 Å, 1 Fe at 2.24 Å
O ×1 at 0.2258 0.0988 0.1851; neighbours 1 C at 1.28 Å, 2 Li at 2.01–2.06 Å, 1 Na at 2.32 Å
O ×1 at 0.2355 0.1007 0.6883; neighbours 1 C at 1.28 Å, 2 Li at 2.01–2.07 Å, 1 Na at 2.30 Å
Volume 281.3 Å³ per formula unit, formation energy -1318 kcal/mol

Na2LiFeCPO7
Space group P1 (No. 1), 52 atoms in the conventional cell
Cell: a = 6.642 Å, b = 8.696 Å, c = 10.016 Å, α = 91.03 °, β = 90.22 °, γ = 92.95 °
Na ×1 at 0.2351 0.9170 0.8787; neighbours 6 O at 2.26–2.67 Å
Na ×1 at 0.2581 0.9121 0.3798; neighbours 6 O at 2.23–2.59 Å
Na ×1 at 0.5166 0.7478 0.6264; neighbours 7 O at 2.33–2.77 Å
Na ×1 at 0.0082 0.7388 0.1270; neighbours 7 O at 2.25–2.91 Å
Na ×1 at 0.5103 0.7468 0.1237; neighbours 7 O at 2.25–2.83 Å
Na ×1 at 0.4895 0.2571 0.8726; neighbours 7 O at 2.34–2.72 Å
Na ×1 at 0.4981 0.2531 0.3790; neighbours 7 O at 2.28–2.82 Å
Na ×1 at 0.9878 0.2525 0.3746; neighbours 7 O at 2.28–2.92 Å
Li ×1 at 0.0552 0.7041 0.6041; neighbours 4 O at 1.96–2.11 Å
Li ×1 at 0.9568 0.2877 0.8935; neighbours 4 O at 2.01–2.07 Å
Li ×1 at 0.7933 0.0899 0.6344; neighbours 3 O at 1.99–2.04 Å
Li ×1 at 0.7484 0.1091 0.1154; neighbours 4 O at 1.95–2.26 Å
Fe ×1 at 0.7541 0.6467 0.8829; neighbours 5 O at 2.05–2.13 Å
Fe ×1 at 0.7631 0.6390 0.3941; neighbours 5 O at 2.03–2.13 Å
Fe ×1 at 0.2390 0.3448 0.6173; neighbours 6 O at 2.06–2.22 Å
Fe ×1 at 0.2372 0.3524 0.1095; neighbours 6 O at 2.03–2.23 Å
P ×1 at 0.2405 0.5832 0.8496; neighbours 4 O at 1.53–1.55 Å
P ×1 at 0.2594 0.5805 0.3583; neighbours 4 O at 1.52–1.55 Å
P ×1 at 0.7545 0.4093 0.6511; neighbours 4 O at 1.53–1.55 Å
P ×1 at 0.7413 0.4108 0.1423; neighbours 4 O at 1.53–1.55 Å
C ×1 at 0.7606 0.9619 0.8720; neighbours 3 O at 1.28 Å
C ×1 at 0.7506 0.9514 0.3610; neighbours 3 O at 1.28–1.30 Å
C ×1 at 0.2374 0.0466 0.6308; neighbours 3 O at 1.28 Å
C ×1 at 0.2432 0.0597 0.1343; neighbours 3 O at 1.28 Å
O ×1 at 0.2381 0.8997 0.6379; neighbours 1 C at 1.28 Å, 1 Li at 2.06 Å, 3 Na at 2.33–2.59 Å
O ×1 at 0.2664 0.9155 0.1446; neighbours 1 C at 1.28 Å, 4 Na at 2.25–2.67 Å
O ×1 at 0.7545 0.9277 0.9960; neighbours 1 C at 1.28 Å, 1 Li at 1.96 Å, 2 Na at 2.56–2.76 Å
O ×1 at 0.7474 0.9348 0.4879; neighbours 1 C at 1.28 Å, 1 Li at 1.99 Å, 1 Na at 2.60 Å
O ×1 at 0.7600 0.8534 0.7822; neighbours 1 C at 1.29 Å, 1 Fe at 2.08 Å, 1 Na at 2.38 Å
O ×1 at 0.7772 0.8332 0.2836; neighbours 1 C at 1.30 Å, 1 Fe at 2.03 Å, 2 Na at 2.36–2.46 Å
O ×1 at 0.0680 0.6807 0.8979; neighbours 1 P at 1.53 Å, 1 Fe at 2.10 Å, 2 Na at 2.30–2.38 Å
O ×1 at 0.4376 0.6726 0.8894; neighbours 1 P at 1.54 Å, 1 Fe at 2.13 Å, 3 Na at 2.46–2.77 Å
O ×1 at 0.0820 0.6742 0.4067; neighbours 1 P at 1.54 Å, 1 Li at 2.00 Å, 1 Fe at 2.13 Å, 2 Na at 2.34–2.91 Å
O ×1 at 0.4513 0.6777 0.3965; neighbours 1 P at 1.54 Å, 1 Fe at 2.12 Å, 3 Na at 2.40–2.83 Å
O ×1 at 0.2315 0.5655 0.6951; neighbours 1 P at 1.55 Å, 1 Li at 1.96 Å, 1 Fe at 2.06 Å, 1 Na at 2.51 Å
O ×1 at 0.7794 0.5722 0.5918; neighbours 1 P at 1.55 Å, 1 Fe at 2.08 Å, 1 Li at 2.11 Å, 1 Na at 2.40 Å
O ×1 at 0.2483 0.5609 0.2042; neighbours 1 P at 1.55 Å, 1 Fe at 2.03 Å, 2 Na at 2.41–2.46 Å
O ×1 at 0.7453 0.5695 0.0788; neighbours 1 P at 1.53 Å, 1 Fe at 2.09 Å, 2 Na at 2.27–2.29 Å
O ×1 at 0.2240 0.4206 0.9069; neighbours 1 P at 1.53 Å, 1 Li at 2.07 Å, 1 Fe at 2.13 Å, 1 Na at 2.34 Å
O ×1 at 0.7684 0.4287 0.8047; neighbours 1 P at 1.55 Å, 1 Li at 2.01 Å, 1 Fe at 2.05 Å, 1 Na at 2.43 Å
O ×1 at 0.2533 0.4219 0.4200; neighbours 1 P at 1.52 Å, 1 Fe at 2.10 Å, 2 Na at 2.28 Å
O ×1 at 0.7560 0.4319 0.2953; neighbours 1 P at 1.54 Å, 1 Fe at 2.04 Å, 2 Na at 2.39–2.42 Å
O ×1 at 0.5544 0.3263 0.6121; neighbours 1 P at 1.53 Å, 1 Fe at 2.11 Å, 2 Na at 2.43–2.72 Å
O ×1 at 0.9205 0.3043 0.6032; neighbours 1 P at 1.54 Å, 1 Li at 2.04 Å, 1 Fe at 2.13 Å, 1 Na at 2.37 Å
O ×1 at 0.5508 0.3122 0.1055; neighbours 1 P at 1.53 Å, 1 Fe at 2.13 Å, 1 Li at 2.26 Å, 2 Na at 2.40–2.82 Å
O ×1 at 0.9162 0.3139 0.0931; neighbours 1 P at 1.55 Å, 2 Li at 2.03–2.07 Å, 1 Fe at 2.15 Å, 1 Na at 2.92 Å
O ×1 at 0.2406 0.1326 0.7366; neighbours 1 C at 1.29 Å, 1 Fe at 2.22 Å, 2 Na at 2.35–2.37 Å
O ×1 at 0.2291 0.1466 0.2387; neighbours 1 C at 1.29 Å, 1 Fe at 2.23 Å, 3 Na at 2.32–2.52 Å
O ×1 at 0.2324 0.1140 0.5177; neighbours 1 C at 1.29 Å, 1 Fe at 2.22 Å, 3 Na at 2.23–2.53 Å
O ×1 at 0.2335 0.1224 0.0196; neighbours 1 C at 1.28 Å, 1 Fe at 2.18 Å, 2 Na at 2.26–2.51 Å
O ×1 at 0.7674 0.1023 0.8340; neighbours 1 C at 1.28 Å, 2 Li at 2.01–2.07 Å, 1 Na at 2.37 Å
O ×1 at 0.7279 0.0819 0.3076; neighbours 1 C at 1.28 Å, 1 Li at 1.95 Å, 2 Na at 2.29 Å
Volume 144.4 Å³ per formula unit, formation energy -656 kcal/mol

NaLi5Fe2C2P2O14
Space group P1 (No. 1), 52 atoms in the conventional cell
Cell: a = 6.385 Å, b = 8.523 Å, c = 9.913 Å, α = 96.32 °, β = 91.44 °, γ = 94.24 °
Na ×1 at 0.3474 0.9431 0.9099; neighbours 6 O at 2.24–2.81 Å
Na ×1 at 0.0315 0.7503 0.1334; neighbours 7 O at 2.31–2.66 Å
Li ×1 at 0.2693 0.8953 0.4254; neighbours 5 O at 1.93–2.48 Å
Li ×1 at 0.0155 0.7242 0.6647; neighbours 5 O at 1.99–2.24 Å
Li ×1 at 0.4817 0.7269 0.6317; neighbours 5 O at 1.98–2.45 Å
Li ×1 at 0.4983 0.7166 0.1401; neighbours 5 O at 1.98–2.34 Å
Li ×1 at 0.4686 0.3103 0.8666; neighbours 4 O at 1.86–2.04 Å
Li ×1 at 0.9258 0.2946 0.8725; neighbours 4 O at 1.91–2.08 Å
Li ×1 at 0.5377 0.2535 0.3591; neighbours 4 O at 1.91–2.10 Å
Li ×1 at 0.9459 0.2923 0.3693; neighbours 4 O at 1.89–2.25 Å
Li ×1 at 0.8746 0.0781 0.5979; neighbours 4 O at 1.88–2.12 Å
Li ×1 at 0.8462 0.0794 0.1006; neighbours 4 O at 1.90–2.02 Å
Fe ×1 at 0.7268 0.6616 0.8901; neighbours 6 O at 2.02–2.36 Å
Fe ×1 at 0.7469 0.6685 0.3966; neighbours 6 O at 2.02–2.30 Å
Fe ×1 at 0.2421 0.3346 0.5956; neighbours 6 O at 1.99–2.49 Å
Fe ×1 at 0.2245 0.3343 0.1096; neighbours 6 O at 2.02–2.49 Å
P ×1 at 0.2322 0.5846 0.8576; neighbours 4 O at 1.53 Å
P ×1 at 0.2376 0.5920 0.3616; neighbours 4 O at 1.51–1.55 Å
P ×1 at 0.7378 0.4070 0.6292; neighbours 4 O at 1.52–1.56 Å
P ×1 at 0.7228 0.4060 0.1283; neighbours 4 O at 1.52–1.55 Å
C ×1 at 0.7751 0.9539 0.8294; neighbours 3 O at 1.26–1.30 Å
C ×1 at 0.7478 0.9610 0.3348; neighbours 3 O at 1.28–1.29 Å
C ×1 at 0.2684 0.0352 0.6612; neighbours 3 O at 1.27–1.30 Å
C ×1 at 0.2484 0.0477 0.1934; neighbours 3 O at 1.27–1.29 Å
O ×1 at 0.2703 0.8873 0.6750; neighbours 1 C at 1.28 Å, 3 Li at 2.01–2.48 Å, 1 Na at 2.36 Å
O ×1 at 0.3093 0.9233 0.2366; neighbours 1 C at 1.27 Å, 2 Li at 1.93–2.34 Å, 1 Na at 2.36 Å
O ×1 at 0.7268 0.9372 0.9525; neighbours 1 C at 1.29 Å, 1 Li at 1.90 Å, 1 Fe at 2.36 Å, 1 Na at 2.45 Å
O ×1 at 0.7402 0.9358 0.4592; neighbours 1 C at 1.28 Å, 1 Li at 1.88 Å, 1 Fe at 2.30 Å
O ×1 at 0.7430 0.8287 0.7414; neighbours 1 C at 1.30 Å, 2 Li at 2.05–2.13 Å, 1 Fe at 2.16 Å
O ×1 at 0.7375 0.8394 0.2443; neighbours 1 C at 1.29 Å, 1 Li at 1.98 Å, 1 Fe at 2.21 Å, 1 Na at 2.33 Å
O ×1 at 0.0440 0.6846 0.8837; neighbours 1 P at 1.54 Å, 1 Fe at 2.02 Å, 1 Li at 2.24 Å, 2 Na at 2.48–2.81 Å
O ×1 at 0.4209 0.6802 0.9350; neighbours 1 P at 1.54 Å, 1 Fe at 2.03 Å, 1 Li at 2.06 Å, 1 Na at 2.36 Å
O ×1 at 0.0623 0.7061 0.3876; neighbours 1 P at 1.54 Å, 1 Li at 2.00 Å, 1 Fe at 2.02 Å, 1 Na at 2.59 Å
O ×1 at 0.4358 0.6827 0.4323; neighbours 1 P at 1.54 Å, 2 Li at 1.98–2.17 Å, 1 Fe at 2.04 Å
O ×1 at 0.2705 0.5663 0.7040; neighbours 1 P at 1.54 Å, 2 Li at 2.05–2.24 Å, 1 Fe at 2.13 Å
O ×1 at 0.7840 0.5708 0.5840; neighbours 1 P at 1.52 Å, 2 Li at 1.99–2.45 Å, 1 Fe at 2.13 Å
O ×1 at 0.2717 0.5658 0.2070; neighbours 1 P at 1.55 Å, 1 Li at 2.04 Å, 1 Fe at 2.10 Å, 1 Na at 2.43 Å
O ×1 at 0.7460 0.5691 0.0791; neighbours 1 P at 1.52 Å, 1 Fe at 2.11 Å, 1 Li at 2.15 Å, 1 Na at 2.31 Å
O ×1 at 0.1992 0.4197 0.9048; neighbours 1 P at 1.53 Å, 2 Li at 1.98–2.04 Å, 1 Fe at 2.24 Å
O ×1 at 0.7075 0.4227 0.7852; neighbours 1 P at 1.56 Å, 2 Li at 1.98–2.06 Å, 1 Fe at 2.18 Å
O ×1 at 0.1828 0.4364 0.4163; neighbours 1 P at 1.51 Å, 1 Li at 1.89 Å, 1 Fe at 2.10 Å
O ×1 at 0.7179 0.4247 0.2847; neighbours 1 P at 1.54 Å, 2 Li at 2.01–2.12 Å, 1 Fe at 2.24 Å
O ×1 at 0.5441 0.3206 0.5526; neighbours 1 P at 1.53 Å, 1 Li at 1.94 Å, 1 Fe at 1.99 Å
O ×1 at 0.9214 0.3029 0.5963; neighbours 1 P at 1.54 Å, 2 Li at 1.92–2.25 Å, 1 Fe at 2.05 Å
O ×1 at 0.5268 0.3093 0.0611; neighbours 1 P at 1.54 Å, 1 Li at 1.96 Å, 1 Fe at 2.02 Å
O ×1 at 0.9083 0.3073 0.0829; neighbours 1 P at 1.55 Å, 2 Li at 1.98–2.08 Å, 1 Fe at 2.02 Å
O ×1 at 0.3320 0.1420 0.7558; neighbours 1 C at 1.27 Å, 1 Li at 1.86 Å, 1 Na at 2.41 Å, 1 Fe at 2.49 Å
O ×1 at 0.2784 0.1845 0.2633; neighbours 1 C at 1.29 Å, 1 Li at 1.91 Å, 1 Fe at 2.13 Å
O ×1 at 0.1954 0.0765 0.5482; neighbours 1 C at 1.30 Å, 2 Li at 1.95–2.12 Å, 1 Fe at 2.19 Å
O ×1 at 0.1497 0.0411 0.0772; neighbours 1 C at 1.29 Å, 1 Li at 2.00 Å, 2 Na at 2.24–2.66 Å, 1 Fe at 2.49 Å
O ×1 at 0.8513 0.0829 0.7926; neighbours 1 C at 1.26 Å, 2 Li at 1.91–1.94 Å
O ×1 at 0.7698 0.1013 0.2983; neighbours 1 C at 1.29 Å, 3 Li at 1.96–2.10 Å
Volume 267.2 Å³ per formula unit, formation energy -1329 kcal/mol